Relaxed crystal structures (calculated, ±0.07 eV/atom)

UGeO4
Space group I4_1/a (No. 88), 24 atoms in the conventional cell
Cell: a = 5.074 Å, c = 11.200 Å
U ×4; neighbours 8 O at 2.33–2.40 Å
Ge ×4; neighbours 4 O at 1.76 Å
O ×16; neighbours 1 Ge at 1.76 Å, 2 U at 2.33–2.40 Å
Volume 72.1 Å³ per formula unit, formation energy -2.885 eV/atom
Same arrangement of atoms: KTcO4, AgIO4, AgTcO4, TiSiO4

---

ThSc3
Space group I4/mmm (No. 139), 8 atoms in the conventional cell
Cell: a = 4.807 Å, c = 9.187 Å
Th ×2; neighbours 14 Sc at 3.32–4.59 Å, 4 Th at 4.81 Å
Sc ×4; neighbours 8 Sc at 3.32–3.40 Å, 4 Th at 3.32 Å
Sc ×2; neighbours 8 Sc at 3.32 Å, 6 Th at 3.40–4.59 Å
Volume 106.1 Å³ per formula unit, formation energy 0.036 eV/atom
Same arrangement of atoms: AcTb3, Pm3Th, Sm3Th, LuRu3

---

Ca3LaFe2Mo2O12
Space group P1 (No. 1), 20 atoms in the conventional cell
Cell: a = 5.299 Å, b = 5.514 Å, c = 9.651 Å, α = 82.34 °, β = 83.66 °, γ = 89.00 °
Ca ×1; neighbours 5 O at 2.26–2.51 Å
Ca ×1; neighbours 9 O at 2.34–3.13 Å
Ca ×1; neighbours 7 O at 2.28–2.97 Å
La ×1; neighbours 7 O at 2.25–3.13 Å
Fe ×1; neighbours 5 O at 1.92–2.14 Å
Fe ×1; neighbours 5 O at 1.80–2.18 Å
Mo ×1; neighbours 6 O at 1.80–2.05 Å
Mo ×1; neighbours 4 O at 1.85–1.88 Å
O ×1; neighbours 1 Mo at 1.88 Å, 1 Fe at 2.14 Å, 1 Ca at 2.37 Å, 1 La at 2.55 Å
O ×1; neighbours 1 Mo at 1.90 Å, 1 Fe at 2.00 Å, 2 Ca at 2.38 Å
O ×1; neighbours 1 Mo at 1.85 Å, 1 Fe at 2.02 Å, 2 Ca at 2.43–2.97 Å, 1 La at 2.82 Å
O ×1; neighbours 1 Mo at 1.93 Å, 1 Fe at 1.98 Å, 3 Ca at 2.46–3.13 Å
O ×1; neighbours 1 Mo at 1.86 Å, 1 Ca at 2.34 Å, 1 La at 2.41 Å
O ×1; neighbours 1 Mo at 1.87 Å, 1 Fe at 2.18 Å, 2 Ca at 2.42–2.50 Å
O ×1; neighbours 1 Mo at 1.85 Å, 1 Fe at 2.09 Å, 2 Ca at 2.28–2.53 Å
O ×1; neighbours 1 Mo at 1.80 Å, 1 Ca at 2.40 Å, 1 La at 2.52 Å
O ×1; neighbours 1 Fe at 1.91 Å, 1 Mo at 2.05 Å, 2 Ca at 2.33–2.34 Å
O ×1; neighbours 1 Fe at 1.92 Å, 1 Ca at 2.26 Å, 2 La at 2.32–3.13 Å
O ×1; neighbours 1 Fe at 1.80 Å, 1 La at 2.25 Å, 1 Ca at 2.27 Å
O ×1; neighbours 1 Fe at 1.99 Å, 1 Mo at 2.04 Å, 3 Ca at 2.34–3.01 Å
Volume 277.7 Å³ per formula unit, formation energy -2.431 eV/atom

---

Ho5Co4Si14
Space group P2_1/c (No. 14), 46 atoms in the conventional cell
Cell: a = 12.262 Å, b = 7.792 Å, c = 7.699 Å, β = 98.84 °
Ho ×2; neighbours 12 Si at 2.88–3.03 Å, 6 Co at 3.00–3.08 Å
Ho ×4; neighbours 10 Si at 2.89–3.08 Å, 2 Co at 3.08 Å, 6 Ho at 3.80–3.91 Å
Ho ×4; neighbours 10 Si at 2.87–3.07 Å, 2 Co at 3.08 Å, 6 Ho at 3.80–3.91 Å
Co ×4; neighbours 7 Si at 2.27–2.47 Å, 1 Co at 2.75 Å, 2 Ho at 3.04–3.08 Å
Co ×4; neighbours 5 Si at 2.28–2.33 Å, 5 Ho at 3.00–3.09 Å
Si ×4; neighbours 3 Co at 2.27–2.30 Å, 4 Si at 2.57–2.58 Å, 2 Ho at 2.88 Å
Si ×4; neighbours 2 Si at 2.40 Å, 6 Ho at 2.87–3.05 Å
Si ×4; neighbours 2 Co at 2.28–2.47 Å, 3 Si at 2.40–2.58 Å, 3 Ho at 2.97–3.03 Å
Si ×4; neighbours 2 Co at 2.29–2.46 Å, 3 Si at 2.40–2.58 Å, 3 Ho at 2.96–3.03 Å
Si ×4; neighbours 2 Co at 2.30–2.47 Å, 3 Si at 2.40–2.57 Å, 3 Ho at 2.97–3.03 Å
Si ×4; neighbours 2 Co at 2.30–2.47 Å, 3 Si at 2.40–2.57 Å, 3 Ho at 2.95–3.03 Å
Si ×4; neighbours 1 Co at 2.33 Å, 2 Si at 2.39 Å, 6 Ho at 2.88–3.08 Å
Volume 363.4 Å³ per formula unit, formation energy -0.664 eV/atom